Relaxed crystal structure (computed, from a machine-learned potential, ±0.05 eV/atom)

Mg2Y
Space group Cmcm (No. 63), 12 atoms in the conventional cell
Cell: a = 3.861 Å, b = 15.306 Å, c = 5.234 Å
Y ×4 at 0.0000 0.5819 0.2500
Mg ×4 at 0.0000 0.9100 0.2500
Mg ×4 at 0.5000 0.7567 0.2500
Volume 77.3 Å³ per formula unit, formation energy -0.072 eV/atom


Relaxed crystal structures (±0.05 eV per atom)

MgY3
Space group Pm-3m (No. 221), 4 atoms in the conventional cell
Cell: a = 4.940 Å
Y ×3 at 0.5000 0.5000 0.0000; neighbours 8 Y at 3.49 Å, 4 Mg at 3.49 Å
Mg ×1 at 0.0000 0.0000 0.0000; neighbours 12 Y at 3.49 Å
Volume 120.5 Å³ per formula unit, formation energy 0.11 eV per formula unit

MgY2
Space group C2/m (No. 12), 12 atoms in the conventional cell
Cell: a = 12.980 Å, b = 3.608 Å, c = 7.900 Å, β = 105.44 °
Y ×4 at 0.6962 0.0000 0.6404; neighbours 3 Mg at 3.33–3.37 Å, 9 Y at 3.43–3.61 Å
Y ×4 at 0.9793 0.0000 0.7142; neighbours 4 Mg at 3.36–3.41 Å, 9 Y at 3.52–4.40 Å
Mg ×4 at 0.8548 0.5000 0.9684; neighbours 7 Y at 3.33–3.41 Å, 2 Mg at 3.41 Å
Volume 89.1 Å³ per formula unit, formation energy -0.08 eV per formula unit

MgY
Space group Imma (No. 74), 8 atoms in the conventional cell
Cell: a = 3.677 Å, b = 5.429 Å, c = 11.017 Å
Y ×4 at 0.0000 0.7500 0.3877; neighbours 8 Mg at 3.30–3.82 Å, 6 Y at 3.55–3.68 Å
Mg ×4 at 0.0000 0.2500 0.1437; neighbours 2 Mg at 2.98 Å, 8 Y at 3.30–3.82 Å
Volume 55.0 Å³ per formula unit, formation energy -0.11 eV per formula unit

Mg7Y
Space group P-6m2 (No. 187), 8 atoms in the conventional cell
Cell: a = 6.597 Å, c = 5.138 Å
Y ×1 at 0.6667 0.3333 0.0000; neighbours 12 Mg at 3.21–3.30 Å
Mg ×3 at 0.6738 0.8369 0.0000; neighbours 10 Mg at 3.18–3.37 Å, 2 Y at 3.30 Å
Mg ×3 at 0.8358 0.1642 0.5000; neighbours 10 Mg at 3.18–3.35 Å, 2 Y at 3.21 Å
Mg ×1 at 0.3333 0.6667 0.5000; neighbours 12 Mg at 3.22–3.30 Å
Volume 193.7 Å³ per formula unit, formation energy -0.07 eV per formula unit

MgY2
Space group C2/m (No. 12), 12 atoms in the conventional cell
Cell: a = 12.624 Å, b = 3.869 Å, c = 7.657 Å, β = 109.64 °
Y ×4 at 0.6871 0.0000 0.8188; neighbours 3 Mg at 3.28–3.47 Å, 9 Y at 3.32–3.87 Å
Y ×2 at 0.5000 0.5000 0.5000; neighbours 6 Mg at 3.29–4.01 Å, 8 Y at 3.38–3.87 Å
Y ×2 at 0.5000 0.5000 0.0000; neighbours 4 Mg at 3.41 Å, 10 Y at 3.67–3.87 Å
Mg ×4 at 0.3362 0.0000 0.6452; neighbours 2 Mg at 3.19 Å, 8 Y at 3.28–4.01 Å
Volume 88.0 Å³ per formula unit, formation energy 0.02 eV per formula unit

Mg3Y
Space group Fm-3m (No. 225), 16 atoms in the conventional cell
Cell: a = 7.285 Å
Y ×4 at 0.0000 0.0000 0.0000; neighbours 14 Mg at 3.15–3.64 Å
Mg ×4 at 0.0000 0.0000 0.5000; neighbours 8 Mg at 3.15 Å, 6 Y at 3.64 Å
Mg ×8 at 0.2500 0.2500 0.2500; neighbours 4 Mg at 3.15 Å, 4 Y at 3.15 Å
Volume 96.7 Å³ per formula unit, formation energy -0.38 eV per formula unit